## Relaxed crystal structures (calculated, from a machine-learned potential, ±3 kJ/mol per atom)

### Co6OF11
Space group Cm (No. 8), 36 atoms in the conventional cell
Cell: a = 9.056 Å, b = 6.626 Å, c = 7.237 Å, β = 110.12 °
Co ×2 at 0.3331 0.0000 0.8316; neighbours 6 F at 1.97–2.06 Å
Co ×2 at 0.3411 0.0000 0.3273; neighbours 1 O at 2.00 Å, 5 F at 2.02–2.06 Å
Co ×2 at 0.6649 0.0000 0.6613; neighbours 5 F at 2.01–2.12 Å, 1 O at 2.03 Å
Co ×2 at 0.6583 0.0000 0.1842; neighbours 1 O at 1.73 Å, 5 F at 2.03–2.04 Å
Co ×2 at 0.0014 0.0000 0.5004; neighbours 6 F at 1.99–2.06 Å
Co ×2 at 0.9970 0.0000 0.0041; neighbours 6 F at 2.02–2.07 Å
O ×2 at 0.5706 0.0000 0.3626; neighbours 3 Co at 1.73–2.03 Å
F ×4 at 0.3338 0.3065 0.3261; neighbours 3 Co at 2.03–2.06 Å
F ×4 at 0.6656 0.3033 0.6688; neighbours 3 Co at 2.01–2.04 Å
F ×2 at 0.4324 0.0000 0.6277; neighbours 3 Co at 1.97–2.04 Å
F ×2 at 0.1069 0.0000 0.2999; neighbours 3 Co at 1.99–2.06 Å
F ×2 at 0.7609 0.0000 0.9728; neighbours 3 Co at 2.04–2.12 Å
F ×2 at 0.2302 0.0000 0.0326; neighbours 3 Co at 1.98–2.05 Å
F ×2 at 0.8983 0.0000 0.7053; neighbours 3 Co at 2.01–2.04 Å
F ×4 at 0.5031 0.1954 0.0003; neighbours 3 Co at 2.02–2.06 Å
Volume 203.9 Å³ per formula unit, formation energy -3789 kJ/mol

---

### Co3OF5
Space group Amm2 (No. 38), 36 atoms in the conventional cell
Cell: a = 9.381 Å, b = 6.655 Å, c = 6.416 Å
Co ×4 at 0.6735 0.0000 0.9927; neighbours 1 O at 1.97 Å, 5 F at 2.03–2.08 Å
Co ×2 at 0.0000 0.0000 0.9911; neighbours 2 O at 1.98 Å, 4 F at 2.04–2.09 Å
Co ×4 at 0.8341 0.0000 0.5268; neighbours 1 O at 1.74 Å, 5 F at 2.02 Å
Co ×2 at 0.5000 0.0000 0.4923; neighbours 6 F at 1.96–2.05 Å
O ×4 at 0.8359 0.0000 0.7976; neighbours 3 Co at 1.74–1.98 Å
F ×2 at 0.5000 0.0000 0.7982; neighbours 3 Co at 1.96–2.05 Å
F ×4 at 0.0000 0.1934 0.4967; neighbours 3 Co at 2.03 Å
F ×8 at 0.6694 0.1949 0.4950; neighbours 3 Co at 2.03–2.05 Å
F ×4 at 0.8364 0.0000 0.2125; neighbours 3 Co at 2.02–2.09 Å
F ×2 at 0.5000 0.0000 0.1858; neighbours 3 Co at 1.97–2.05 Å
Volume 100.1 Å³ per formula unit, formation energy -1780 kJ/mol

---

### CoOF
Space group P2_1 (No. 4), 18 atoms in the conventional cell
Cell: a = 4.471 Å, b = 4.480 Å, c = 9.074 Å, β = 90.02 °
Co ×2 at 0.2201 0.5411 0.9173; neighbours 3 O at 1.81–1.91 Å, 3 F at 1.98–2.07 Å
Co ×2 at 0.2772 0.4775 0.2477; neighbours 3 O at 1.79–1.90 Å, 3 F at 1.97–2.06 Å
Co ×2 at 0.2912 0.4820 0.5844; neighbours 3 O at 1.80–1.93 Å, 3 F at 2.01–2.08 Å
O ×2 at 0.4352 0.6987 0.7543; neighbours 3 Co at 1.79–1.93 Å
O ×2 at 0.4494 0.6758 0.4117; neighbours 3 Co at 1.80–1.93 Å
O ×2 at 0.9356 0.8271 0.9175; neighbours 3 Co at 1.81–1.91 Å
F ×2 at 0.4673 0.7290 0.0829; neighbours 3 Co at 1.98–2.06 Å
F ×2 at 0.9517 0.7745 0.5821; neighbours 3 Co at 2.01–2.08 Å
F ×2 at 0.9708 0.7943 0.2504; neighbours 3 Co at 1.97–2.08 Å
Volume 30.3 Å³ per formula unit, formation energy -449 kJ/mol

---

### Co2OF3
Space group P2_1/c (No. 14), 24 atoms in the conventional cell
Cell: a = 5.635 Å, b = 4.620 Å, c = 10.218 Å, β = 96.68 °
Co ×2 at 0.5000 0.0000 0.0000; neighbours 2 O at 1.99 Å, 4 F at 2.05–2.09 Å
Co ×2 at 0.0000 0.0000 0.5000; neighbours 4 F at 2.05 Å, 2 O at 2.05 Å
Co ×4 at 0.2565 0.0251 0.2687; neighbours 1 O at 1.74 Å, 5 F at 1.99–2.06 Å
O ×4 at 0.2770 0.3032 0.9215; neighbours 3 Co at 1.74–2.05 Å
F ×4 at 0.5112 0.2924 0.6777; neighbours 3 Co at 1.99–2.05 Å
F ×4 at 0.7739 0.3078 0.4083; neighbours 3 Co at 2.06–2.09 Å
F ×4 at 0.0074 0.2772 0.1737; neighbours 3 Co at 1.99–2.05 Å
Volume 66.0 Å³ per formula unit, formation energy -1098 kJ/mol

## Relaxed crystal structure (±0.7 kcal/mol per atom)

### Co2OF3
Space group P1 (No. 1), 30 atoms in the conventional cell
Cell: a = 4.630 Å, b = 5.594 Å, c = 12.999 Å, α = 78.37 °, β = 89.51 °, γ = 89.35 °
Co ×1 at 0.5044 0.4955 1.0000; neighbours 2 O at 1.98 Å, 4 F at 2.04–2.07 Å
Co ×1 at 0.4845 0.6994 0.4018; neighbours 2 O at 2.03–2.04 Å, 4 F at 2.04–2.08 Å
Co ×1 at 0.5367 0.2917 0.5891; neighbours 2 O at 1.75–1.95 Å, 4 F at 2.04–2.13 Å
Co ×1 at 0.4705 0.0957 0.2159; neighbours 1 O at 1.74 Å, 5 F at 1.98–2.08 Å
Co ×1 at 0.5138 0.9057 0.7934; neighbours 1 O at 1.97 Å, 5 F at 1.99–2.07 Å
Co ×1 at 0.9958 0.2073 0.4000; neighbours 2 O at 1.97 Å, 4 F at 2.05–2.08 Å
Co ×1 at 0.0382 0.3958 0.8135; neighbours 1 O at 1.74 Å, 5 F at 1.99–2.12 Å
Co ×1 at 0.9696 0.6047 0.1847; neighbours 1 O at 1.74 Å, 5 F at 1.97–2.08 Å
Co ×1 at 0.9739 0.8084 0.6059; neighbours 1 O at 1.75 Å, 5 F at 1.99–2.03 Å
Co ×1 at 0.9994 0.9993 0.0007; neighbours 4 F at 2.02–2.05 Å, 2 O at 2.06 Å
O ×1 at 0.8046 0.6719 0.0623; neighbours 3 Co at 1.74–2.06 Å
O ×1 at 0.7096 0.9807 0.6556; neighbours 3 Co at 1.75–1.97 Å
O ×1 at 0.6895 0.3811 0.4637; neighbours 3 Co at 1.75–2.03 Å
O ×1 at 0.2996 0.0290 0.3380; neighbours 3 Co at 1.74–2.04 Å
O ×1 at 0.2038 0.3213 0.9358; neighbours 3 Co at 1.74–2.07 Å
F ×1 at 0.7925 0.2932 0.2570; neighbours 3 Co at 1.99–2.06 Å
F ×1 at 0.8030 0.0916 0.8567; neighbours 3 Co at 1.99–2.05 Å
F ×1 at 0.8071 0.8733 0.4619; neighbours 3 Co at 1.99–2.08 Å
F ×1 at 0.8111 0.4755 0.6695; neighbours 3 Co at 2.03–2.12 Å
F ×1 at 0.6882 0.1664 0.0727; neighbours 3 Co at 2.03–2.08 Å
F ×1 at 0.7080 0.5832 0.8575; neighbours 3 Co at 1.99–2.04 Å
F ×1 at 0.7064 0.7905 0.2604; neighbours 3 Co at 1.97–2.07 Å
F ×1 at 0.3075 0.2298 0.7284; neighbours 3 Co at 2.00–2.07 Å
F ×1 at 0.3096 0.8227 0.9345; neighbours 3 Co at 2.02–2.06 Å
F ×1 at 0.2953 0.4077 0.1426; neighbours 3 Co at 1.98–2.06 Å
F ×1 at 0.2818 0.6165 0.5478; neighbours 3 Co at 2.01–2.13 Å
F ×1 at 0.2106 0.9073 0.1413; neighbours 3 Co at 1.99–2.05 Å
F ×1 at 0.2032 0.1068 0.5414; neighbours 3 Co at 2.02–2.05 Å
F ×1 at 0.2006 0.7147 0.7402; neighbours 3 Co at 2.00–2.02 Å
F ×1 at 0.1812 0.5333 0.3279; neighbours 3 Co at 2.04–2.08 Å
Volume 66.0 Å³ per formula unit, formation energy -263 kcal/mol